## Polymorphs of CaGeO3 (calculated, from a machine-learned potential, ±0.8 kcal/mol)

a) P-1, 66.7 Å³ per formula unit, relative energy 2.6 kcal/mol; a = 6.808 Å, b = 6.818 Å, c = 9.375 Å, α = 70.7 °, β = 84.5 °, γ = 77.2 °
   Ca: 6 to 8 O at 2.25–2.95 Å
   Ge: 4 O at 1.70–1.81 Å
   O: 1 to 2 Ge at 1.70–1.81 Å, 1 to 3 Ca at 2.25–2.95 Å
b) Pm-3m, 51.2 Å³ per formula unit, relative energy 13.9 kcal/mol; a = 3.714 Å
   Ca: 12 O at 2.63 Å
   Ge: 6 O at 1.86 Å
   O: 2 Ge at 1.86 Å, 4 Ca at 2.63 Å
c) P-1, 71.7 Å³ per formula unit, relative energy 1.4 kcal/mol; a = 7.279 Å, b = 7.522 Å, c = 8.107 Å, α = 103.5 °, β = 94.7 °, γ = 90.1 °
   Ca: 6 to 7 O at 2.29–2.54 Å
   Ge: 4 O at 1.70–1.79 Å
   O: 1 to 2 Ge at 1.70–1.79 Å, 1 to 3 Ca at 2.29–2.54 Å
d) I4_1/a, 59.8 Å³ per formula unit, relative energy 0.0 kcal/mol; a = 12.468 Å, c = 12.311 Å
   Ca: 6 to 8 O at 2.28–2.70 Å
   Ge: 4 to 6 O at 1.72–1.95 Å
   O: 1 to 2 Ge at 1.72–1.95 Å, 2 to 3 Ca at 2.28–2.70 Å
e) Pnma, 51.0 Å³ per formula unit, relative energy 8.4 kcal/mol; a = 5.257 Å, b = 7.411 Å, c = 5.236 Å
   Ca: 12 O at 2.32–3.10 Å
   Ge: 6 O at 1.89 Å
   O: 2 Ge at 1.89 Å, 4 Ca at 2.32–3.10 Å
f) C2/c, 70.1 Å³ per formula unit, relative energy 4.8 kcal/mol; a = 11.930 Å, b = 6.911 Å, c = 10.915 Å, β = 110.7 °
   Ca: 8 O at 2.28–2.65 Å
   Ge: 4 O at 1.70–1.79 Å
   O: 1 to 2 Ge at 1.70–1.79 Å, 2 to 3 Ca at 2.28–2.65 Å
g) R-3, 57.1 Å³ per formula unit, relative energy 10.6 kcal/mol; a = 5.127 Å, c = 15.061 Å
   Ca: 6 O at 2.24–2.45 Å
   Ge: 6 O at 1.88–1.94 Å
   O: 2 Ge at 1.88–1.94 Å, 2 Ca at 2.24–2.45 Å